Crystal structures (calculated, ±1.2 kcal/mol per atom)

### Zn2BiVO6
Space group P-1 (No. 2), 20 atoms in the conventional cell
Cell: a = 5.714 Å, b = 6.859 Å, c = 6.867 Å, α = 80.46 °, β = 79.19 °, γ = 80.49 °
V ×2 at 0.7713 0.1929 0.3858
Zn ×2 at 0.7269 0.0919 0.9160
Zn ×2 at 0.2756 0.3861 0.1749
Bi ×2 at 0.7841 0.7046 0.2826
O ×2 at 0.8704 0.3414 0.8830
O ×2 at 0.8619 0.0129 0.2175
O ×2 at 0.3617 0.1916 0.9918
O ×2 at 0.3351 0.9101 0.3820
O ×2 at 0.0076 0.3111 0.3974
O ×2 at 0.4456 0.6236 0.6925
Volume 129.1 Å³ per formula unit, formation energy -439 kcal/mol

### Mg14CrB
Space group P-6m2 (No. 187), 16 atoms in the conventional cell
Cell: a = 6.227 Å, c = 9.821 Å
Mg ×3 at 0.6709 0.8355 0.0000
Mg ×3 at 0.6610 0.8305 0.5000
Mg ×6 at 0.8260 0.1740 0.2602
Mg ×2 at 0.3333 0.6667 0.2477
Cr ×1 at 0.6667 0.3333 0.0000
B ×1 at 0.6667 0.3333 0.5000
Volume 329.8 Å³ per formula unit, formation energy 85 kcal/mol